## Crystal structure (computed, ±0.03 eV per atom)

### K2ScAuCl6
Space group Fm-3m (No. 225), 40 atoms in the conventional cell
Cell: a = 10.253 Å
K ×8 at 0.2500 0.7500 0.7500; neighbours 12 Cl at 3.63 Å
Sc ×4 at 0.5000 0.0000 0.0000; neighbours 6 Cl at 2.46 Å
Au ×4 at 0.0000 0.0000 0.0000; neighbours 6 Cl at 2.67 Å
Cl ×24 at 0.2400 0.5000 0.0000; neighbours 1 Sc at 2.46 Å, 1 Au at 2.67 Å, 4 K at 3.63 Å
Volume 269.4 Å³ per formula unit, formation energy -18.39 eV per formula unit